Crystal structures of MnTe (calculated, machine-learned potential, ±0.3 kcal/mol)

1) P6_3/mmc, 49.6 Å³ per formula unit, energy above the lowest 0.0 kcal/mol; a = 4.139 Å, c = 6.690 Å
   Mn (0.000, 0.000, 0.000): 6 Te at 2.92 Å, 2 Mn at 3.35 Å
   Te (0.333, 0.667, 0.250): 6 Mn at 2.92 Å

2) F-43m, 63.7 Å³ per formula unit, energy above the lowest 0.6 kcal/mol; a = 6.338 Å
   Mn (0.500, 0.500, 0.000): 4 Te at 2.74 Å
   Te (0.250, 0.250, 0.250): 4 Mn at 2.74 Å

3) Fm-3m, 49.7 Å³ per formula unit, energy above the lowest 1.3 kcal/mol; a = 5.836 Å
   Mn (0.000, 0.500, 0.000): 6 Te at 2.92 Å
   Te (0.000, 0.000, 0.000): 6 Mn at 2.92 Å

4) Pnma, 62.6 Å³ per formula unit, energy above the lowest 2.7 kcal/mol; a = 7.003 Å, b = 4.656 Å, c = 7.677 Å
   Mn (0.137, 0.250, 0.893): 4 Te at 2.74–2.80 Å, 2 Mn at 3.43 Å
   Te (0.257, 0.750, 0.050): 4 Mn at 2.74–2.80 Å

---

Crystal structures of MnTe2O5 (±7 meV/atom)

A) P4_2/nbc, 122.3 Å³ per formula unit, energy above the lowest 0 meV/atom; a = 8.708 Å, c = 12.901 Å; origin choice 2
   Mn (0.250, 0.250, 0.000): 8 O at 2.28–2.32 Å
   Mn (0.250, 0.250, 0.250): 6 O at 2.10–2.39 Å
   Te (0.039, 0.936, 0.617): 4 O at 1.87–2.27 Å
   O (0.056, 0.056, 0.750): 2 Te at 2.01 Å, 1 Mn at 2.39 Å
   O (0.875, 0.526, 0.952): 2 Te at 1.88–2.27 Å, 1 Mn at 2.32 Å
   O (0.600, 0.670, 0.865): 1 Te at 1.87 Å, 2 Mn at 2.10–2.28 Å

B) Pbcn, 121.3 Å³ per formula unit, energy above the lowest 8 meV/atom; a = 7.284 Å, b = 10.866 Å, c = 6.129 Å
   Mn (0.500, 0.057, 0.250): 6 O at 2.15–2.22 Å
   Te (0.371, 0.345, 0.016): 3 O at 1.85–1.98 Å
   O (0.843, 0.565, 0.953): 1 Te at 1.85 Å, 2 Mn at 2.15 Å
   O (0.694, 0.789, 0.811): 1 Te at 1.86 Å, 1 Mn at 2.22 Å
   O (0.500, 0.436, 0.250): 2 Te at 1.98 Å